## Relaxed crystal structure (computed, ±1.2 kcal/mol per atom)

### NaEu2AlP3
Space group C2/m (No. 12), 56 atoms in the conventional cell
Cell: a = 13.309 Å, b = 8.880 Å, c = 11.452 Å, β = 108.33 °
Na ×4 at 0.0000 0.6971 0.5000
Na ×4 at 0.0160 0.5000 0.2616
Eu ×8 at 0.8107 0.2271 0.1826
Eu ×4 at 0.0000 0.7538 0.0000
Eu ×4 at 0.2500 0.7500 0.5000
Al ×4 at 0.5298 0.5000 0.3832
Al ×4 at 0.6666 0.5000 0.2366
P ×8 at 0.0652 0.7936 0.2710
P ×4 at 0.6407 0.5000 0.5982
P ×4 at 0.6746 0.5000 0.0250
P ×4 at 0.8394 0.5000 0.3696
P ×4 at 0.8393 0.5000 0.0075
Volume 160.6 Å³ per formula unit, formation energy -172 kcal/mol